## Crystal structures (calculated, machine-learned potential, ±1.2 kcal/mol per atom)

BaC10
Space group Im-3 (No. 204), 132 atoms in the conventional cell
Cell: a = 11.142 Å
Ba ×12 at 0.0000 0.5000 0.7844; neighbours 22 C at 3.07–3.38 Å, 5 Ba at 3.98–4.80 Å
C ×24 at 0.0000 0.9350 0.3151; neighbours 3 C at 1.44 Å, 3 Ba at 3.20–3.25 Å
C ×48 at 0.1046 0.8707 0.2742; neighbours 3 C at 1.43 Å, 2 Ba at 3.15–3.27 Å
C ×48 at 0.7085 0.4358 0.7324; neighbours 3 C at 1.43 Å, 2 Ba at 3.07–3.38 Å
Volume 115.3 Å³ per formula unit, formation energy 34 kcal/mol
Same arrangement of atoms: SrC10, EuC10, RbC10, SmC10

---

BaC2
Space group R-3m (No. 166), 9 atoms in the conventional cell
Cell: a = 5.156 Å, c = 7.373 Å
Ba ×3 at 0.6667 0.3333 0.3333; neighbours 14 C at 3.04–3.51 Å, 12 Ba at 3.86–5.16 Å
C ×6 at 0.6667 0.3333 0.9190; neighbours 1 C at 1.26 Å, 7 Ba at 3.04–3.51 Å
Volume 56.6 Å³ per formula unit, formation energy -6 kcal/mol